# Crystal structures (calculated, ±1.2 kcal/mol per atom)

### TbNb6Sn6
Space group P6/mmm (No. 191), 13 atoms in the conventional cell
Cell: a = 5.742 Å, c = 9.503 Å
Tb ×1; neighbours 8 Sn at 3.13–3.32 Å, 12 Nb at 3.72 Å
Nb ×6; neighbours 4 Nb at 2.87 Å, 6 Sn at 2.89–2.97 Å, 2 Tb at 3.72 Å
Sn ×2; neighbours 6 Nb at 2.90 Å, 3 Sn at 3.32 Å
Sn ×2; neighbours 6 Nb at 2.89 Å, 3 Tb at 3.32 Å, 3 Sn at 3.32 Å
Sn ×2; neighbours 6 Nb at 2.97 Å, 1 Tb at 3.13 Å, 1 Sn at 3.25 Å
Volume 271.3 Å³ per formula unit, formation energy -124 kcal/mol

### CuCrZrS4
Space group P2 (No. 3), 14 atoms in the conventional cell
Cell: a = 5.970 Å, b = 7.150 Å, c = 6.065 Å, β = 97.07 °
Zr ×1; neighbours 6 S at 2.49–2.60 Å
Zr ×1; neighbours 6 S at 2.51–2.61 Å
Cr ×1; neighbours 6 S at 2.43 Å
Cr ×1; neighbours 6 S at 2.42–2.45 Å
Cu ×1; neighbours 4 S at 2.35 Å
Cu ×1; neighbours 4 S at 2.38–2.41 Å
S ×2; neighbours 1 Cu at 2.35 Å, 2 Cr at 2.42–2.43 Å, 1 Zr at 2.49 Å
S ×2; neighbours 1 Cu at 2.41 Å, 1 Cr at 2.43 Å, 2 Zr at 2.54–2.60 Å
S ×2; neighbours 1 Cu at 2.38 Å, 2 Cr at 2.43 Å, 1 Zr at 2.51 Å
S ×2; neighbours 1 Cu at 2.36 Å, 1 Cr at 2.45 Å, 2 Zr at 2.54–2.61 Å
Volume 128.5 Å³ per formula unit, formation energy -183 kcal/mol

### Na3Rh
Space group I4/mmm (No. 139), 8 atoms in the conventional cell
Cell: a = 4.551 Å, c = 8.428 Å
Na ×4; neighbours 4 Rh at 3.10 Å, 8 Na at 3.10–3.22 Å
Na ×2; neighbours 8 Na at 3.10 Å, 4 Rh at 3.22 Å
Rh ×2; neighbours 12 Na at 3.10–3.22 Å
Volume 87.3 Å³ per formula unit, formation energy 42 kcal/mol

### PtPbTe
Space group P2_13 (No. 198), 12 atoms in the conventional cell
Cell: a = 6.560 Å
Te ×4; neighbours 3 Pt at 2.68 Å, 1 Pb at 2.95 Å
Pt ×4; neighbours 3 Te at 2.68 Å, 3 Pb at 2.74 Å
Pb ×4; neighbours 3 Pt at 2.74 Å, 1 Te at 2.95 Å
Volume 70.6 Å³ per formula unit, formation energy -26 kcal/mol